## Relaxed crystal structures (calculated, from a machine-learned potential, ±0.03 eV/atom)

Li7Ni5O12
Space group P1 (No. 1), 24 atoms in the conventional cell
Cell: a = 5.695 Å, b = 6.289 Å, c = 6.358 Å, α = 96.65 °, β = 115.80 °, γ = 102.99 °
Li ×1 at 0.2541 0.6723 0.1713
Li ×1 at 0.0025 0.0023 0.0003
Li ×1 at 0.7429 0.0002 0.4938
Li ×1 at 0.7596 0.6754 0.1583
Li ×1 at 0.7452 0.3293 0.8325
Li ×1 at 0.2553 0.0044 0.5047
Li ×1 at 0.2500 0.3209 0.8380
Ni ×1 at 0.9997 0.6679 0.6687
Ni ×1 at 0.5035 0.6662 0.6718
Ni ×1 at 0.5027 0.0002 0.9989
Ni ×1 at 0.4924 0.3328 0.3293
Ni ×1 at 0.9988 0.3315 0.3314
O ×1 at 0.8542 0.6634 0.8840
O ×1 at 0.3890 0.0149 0.2356
O ×1 at 0.6117 0.9805 0.7567
O ×1 at 0.3970 0.6837 0.9137
O ×1 at 0.8552 0.0154 0.2375
O ×1 at 0.8604 0.3479 0.5565
O ×1 at 0.1456 0.9802 0.7617
O ×1 at 0.1413 0.3370 0.1159
O ×1 at 0.3776 0.3522 0.5906
O ×1 at 0.6075 0.6540 0.4310
O ×1 at 0.6156 0.3124 0.0741
O ×1 at 0.1385 0.6551 0.4437
Volume 193.8 Å³ per formula unit, formation energy -1.592 eV/atom

Li2NiO2
Space group P-3m1 (No. 164), 5 atoms in the conventional cell
Cell: a = 3.074 Å, c = 5.002 Å
Li ×2 at 0.6667 0.3333 0.8596
Ni ×1 at 0.0000 0.0000 0.5000
O ×2 at 0.3333 0.6667 0.7342
Volume 40.9 Å³ per formula unit, formation energy -1.741 eV/atom
Same arrangement of atoms: Cu2TmS2, Li2MnO2, Cu2YbS2, Cu2LuS2

LiNiO2
Space group C2/m (No. 12), 8 atoms in the conventional cell
Cell: a = 5.101 Å, b = 2.763 Å, c = 5.067 Å, β = 112.19 °
Li ×2 at 0.5000 0.0000 0.5000
Ni ×2 at 0.0000 0.0000 0.0000
O ×4 at 0.7734 0.5000 0.7740
Volume 33.1 Å³ per formula unit, formation energy -1.554 eV/atom

Li17Ni11O28
Space group P-1 (No. 2), 56 atoms in the conventional cell
Cell: a = 6.366 Å, b = 7.501 Å, c = 10.087 Å, α = 111.37 °, β = 93.04 °, γ = 90.25 °
Li ×2 at 0.2341 0.7463 0.9960
Li ×2 at 0.4668 0.1116 0.1441
Li ×2 at 0.9669 0.6051 0.1474
Li ×2 at 0.1826 0.9735 0.2912
Li ×2 at 0.0726 0.2902 0.2156
Li ×2 at 0.6756 0.4687 0.2858
Li ×2 at 0.3875 0.3115 0.4250
Li ×2 at 0.8969 0.8207 0.4316
Li ×1 at 0.5000 0.0000 0.5000
Ni ×2 at 0.8589 0.9343 0.0739
Ni ×2 at 0.3538 0.4289 0.0719
Ni ×2 at 0.5681 0.7920 0.2164
Ni ×2 at 0.7851 0.1463 0.3575
Ni ×2 at 0.2853 0.6465 0.3579
Ni ×1 at 0.0000 0.5000 0.5000
O ×2 at 0.5753 0.8473 0.0479
O ×2 at 0.9232 0.6764 0.9754
O ×2 at 0.1435 0.0120 0.0919
O ×2 at 0.3679 0.3979 0.2476
O ×2 at 0.2631 0.6979 0.1910
O ×2 at 0.7749 0.1842 0.1825
O ×2 at 0.6396 0.5317 0.1038
O ×2 at 0.5053 0.0491 0.3183
O ×2 at 0.8738 0.9025 0.2506
O ×2 at 0.0656 0.2421 0.3961
O ×2 at 0.5691 0.7304 0.3798
O ×2 at 0.0021 0.5593 0.3333
O ×2 at 0.3057 0.6087 0.5330
O ×2 at 0.2028 0.8940 0.4699
Volume 447.8 Å³ per formula unit, formation energy -1.609 eV/atom